Polymorphs of Na2Sb4O11 (calculated, ±11 kJ/mol)

1) R-3c, 196.3 Å³ per formula unit, energy above the lowest 0.0 kJ/mol; a = 6.198 Å, c = 35.399 Å
   Na: 7 O at 2.43–2.65 Å
   Sb: 6 to 7 O at 1.94–2.39 Å
   O: 2 to 3 Sb at 1.94–2.39 Å, 0 to 2 Na at 2.43–2.65 Å
2) C2/m, 260.8 Å³ per formula unit, energy above the lowest 116.6 kJ/mol; a = 19.559 Å, b = 7.498 Å, c = 7.149 Å, β = 95.7 °
   Na: 5 O at 2.38–3.01 Å
   Sb: 6 O at 1.91–2.13 Å
   O: 2 to 3 Sb at 1.91–2.13 Å, 0 to 2 Na at 2.38–3.01 Å
3) C2, 260.9 Å³ per formula unit, energy above the lowest 110.3 kJ/mol; a = 19.370 Å, b = 7.558 Å, c = 7.159 Å, β = 95.3 °
   Na: 5 to 6 O at 2.36–2.96 Å
   Sb: 6 O at 1.91–2.15 Å
   O: 2 to 3 Sb at 1.91–2.15 Å, 0 to 2 Na at 2.36–2.96 Å


Polymorphs of Na2Si3O7 (±8 kJ/mol)

1) C2/c, 119.9 Å³ per formula unit, relative energy 50.3 kJ/mol; a = 8.891 Å, b = 4.817 Å, c = 11.464 Å, β = 102.3 °
   Na: 9 O at 2.30–2.98 Å
   Si: 4 to 6 O at 1.59–1.82 Å
   O: 2 Si at 1.59–1.82 Å, 2 to 3 Na at 2.30–2.98 Å
2) P2_1/c, 159.7 Å³ per formula unit, relative energy 0.0 kJ/mol; a = 7.188 Å, b = 10.540 Å, c = 9.777 Å, β = 120.4 °
   Na: 4 to 6 O at 2.23–2.81 Å
   Si: 4 O at 1.56–1.66 Å
   O: 1 to 2 Si at 1.56–1.66 Å, 1 to 3 Na at 2.23–2.81 Å


Polymorphs of Na2SnO2 (±3 kJ/mol)

1) P2_12_12_1, 80.8 Å³ per formula unit, energy above the lowest 16.1 kJ/mol
   Na: 4 O at 2.31–2.59 Å
   Na: 4 O at 2.32–2.65 Å
   Sn: 3 O at 2.00–2.09 Å
   O: 1 Sn at 2.00 Å, 5 Na at 2.32–2.59 Å
   O: 2 Sn at 2.06–2.09 Å, 3 Na at 2.31–2.65 Å

2) Pbcn, 80.9 Å³ per formula unit, energy above the lowest 0.0 kJ/mol
   Na: 6 O at 2.32–2.70 Å
   Na: 6 O at 2.37–2.67 Å
   Na: 3 O at 2.27–2.35 Å
   Sn: 3 O at 2.00–2.11 Å
   O: 1 Sn at 2.00 Å, 5 Na at 2.27–2.56 Å
   O: 2 Sn at 2.10 Å, 4 Na at 2.35–2.70 Å


Polymorphs of Na2SnSe3 (±4 kJ/mol)

1) Pnma, 169.7 Å³ per formula unit, relative energy 0.0 kJ/mol
   Na: 5 to 6 Se at 2.80–3.56 Å
   Sn: 4 Se at 2.46–2.60 Å
   Se: 1 to 2 Sn at 2.46–2.60 Å, 2 to 4 Na at 2.80–3.56 Å

2) P2_1/c, 163.6 Å³ per formula unit, relative energy 3.0 kJ/mol
   Na: 5 to 6 Se at 2.93–3.19 Å
   Sn: 4 Se at 2.48–2.57 Å
   Se: 1 to 2 Sn at 2.48–2.57 Å, 2 to 5 Na at 2.93–3.19 Å


Polymorphs of Na2Sr3As4 (±1.4 kcal/mol)

1) P2_1/c, 236.8 Å³ per formula unit, energy above the lowest 0.0 kcal/mol; a = 8.195 Å, b = 7.456 Å, c = 17.534 Å, β = 117.9 °
   Na: 5 to 6 As at 2.91–3.34 Å, 6 to 8 Sr at 3.44–4.45 Å, 2 Na at 3.46–3.65 Å
   Sr: 6 to 7 As at 3.04–3.72 Å, 4 to 5 Na at 3.44–4.45 Å, 5 to 7 Sr at 3.85–4.67 Å
   As: 1 As at 2.51–2.58 Å, 2 to 3 Na at 2.91–3.34 Å, 4 to 6 Sr at 3.04–3.72 Å
2) P2_1/c, 250.1 Å³ per formula unit, energy above the lowest 26.4 kcal/mol; a = 9.484 Å, b = 9.199 Å, c = 13.699 Å, β = 123.2 °
   Na: 4 to 5 As at 2.87–3.29 Å, 2 Na at 3.55–3.58 Å, 5 to 6 Sr at 3.21–4.46 Å
   Sr: 6 to 7 As at 2.99–3.82 Å, 3 to 5 Na at 3.21–4.46 Å, 5 Sr at 3.47–4.79 Å
   As: 1 to 3 Na at 2.87–3.29 Å, 4 to 5 Sr at 2.99–3.82 Å, 0 to 2 As at 2.49–2.56 Å


Polymorphs of Na2SrMgP2O8 (±9 kJ/mol)

A) C2/c, 159.7 Å³ per formula unit, relative energy 0.6 kJ/mol; a = 9.024 Å, b = 5.276 Å, c = 13.418 Å, β = 90.0 °
   Na: 9 O at 2.26–2.86 Å
   Sr: 10 O at 2.56–2.99 Å
   Mg: 6 O at 2.04–2.07 Å
   P: 4 O at 1.52–1.55 Å
   O: 1 P at 1.52–1.55 Å, 0 to 1 Mg at 2.04–2.07 Å, 1 to 3 Na at 2.26–2.86 Å, 1 to 2 Sr at 2.56–2.99 Å
B) P2_1/c, 159.7 Å³ per formula unit, relative energy 0.0 kJ/mol; a = 13.393 Å, b = 5.228 Å, c = 9.124 Å, β = 90.0 °
   Na: 9 O at 2.26–2.94 Å
   Sr: 10 O at 2.55–2.93 Å
   Mg: 6 O at 2.00–2.10 Å
   P: 4 O at 1.52–1.55 Å
   O: 1 P at 1.52–1.55 Å, 1 to 3 Na at 2.26–2.94 Å, 1 to 2 Sr at 2.55–2.93 Å, 0 to 1 Mg at 2.00–2.10 Å